# Relaxed crystal structures (computed, machine-learned potential, ±0.05 eV per atom)

CaMn4O8
Space group C2/m (No. 12), 26 atoms in the conventional cell
Cell: a = 10.423 Å, b = 5.638 Å, c = 6.465 Å, β = 121.19 °
Ca ×2 at 0.0000 0.5000 0.0000; neighbours 6 O at 2.33–2.41 Å
Mn ×2 at 0.0000 0.5000 0.5000; neighbours 6 O at 1.92–2.17 Å, 2 Mn at 2.82 Å
Mn ×4 at 0.7500 0.2500 0.5000; neighbours 6 O at 1.88–1.94 Å, 2 Mn at 2.82 Å
Mn ×2 at 0.0000 0.0000 0.5000; neighbours 6 O at 1.94–2.21 Å, 2 Mn at 2.82 Å
O ×4 at 0.7482 0.5000 0.6954; neighbours 3 Mn at 1.90–2.21 Å, 1 Ca at 2.33 Å
O ×8 at 0.5328 0.2481 0.3283; neighbours 3 Mn at 1.92–1.94 Å, 1 Ca at 2.41 Å
O ×4 at 0.7434 0.0000 0.6873; neighbours 3 Mn at 1.88–2.17 Å
Volume 162.5 Å³ per formula unit, formation energy -28.00 eV per formula unit

Fe3Au
Space group I4/mmm (No. 139), 8 atoms in the conventional cell
Cell: a = 3.717 Å, c = 7.681 Å
Fe ×4 at 0.0000 0.5000 0.2500; neighbours 8 Fe at 2.63–2.67 Å, 4 Au at 2.67 Å
Fe ×2 at 0.5000 0.5000 0.0000; neighbours 4 Au at 2.63 Å, 8 Fe at 2.67 Å
Au ×2 at 0.5000 0.5000 0.5000; neighbours 12 Fe at 2.63–2.67 Å
Volume 53.1 Å³ per formula unit, formation energy 0.33 eV per formula unit
Same arrangement of atoms: SrCa3, NaLu3, Al3Ge, Ag3P

CuBiSeO
Space group Pm (No. 6), 4 atoms in the conventional cell
Cell: a = 3.597 Å, b = 3.561 Å, c = 5.824 Å, β = 105.93 °
Cu ×1 at 0.6664 0.5000 0.5172; neighbours 1 O at 2.09 Å, 4 Se at 2.53–2.63 Å
Bi ×1 at 0.0421 0.0000 0.0449; neighbours 2 O at 2.22 Å, 3 Se at 2.76–3.43 Å
Se ×1 at 0.1842 0.0000 0.6035; neighbours 4 Cu at 2.53–2.63 Å, 3 Bi at 2.76–3.43 Å
O ×1 at 0.4200 0.5000 0.1471; neighbours 1 Cu at 2.09 Å, 2 Bi at 2.22 Å
Volume 71.7 Å³ per formula unit, formation energy -1.84 eV per formula unit

Pr2Ru2O7
Space group Fd-3m (No. 227), 88 atoms in the conventional cell, origin choice 2
Cell: a = 10.322 Å
Pr ×16 at 0.2500 0.2500 0.0000; neighbours 8 O at 2.23–2.52 Å
Ru ×16 at 0.7500 0.2500 0.0000; neighbours 6 O at 2.01 Å
O ×8 at 0.6250 0.1250 0.6250; neighbours 4 Pr at 2.23 Å
O ×48 at 0.6250 0.9189 0.1250; neighbours 2 Ru at 2.01 Å, 2 Pr at 2.52 Å
Volume 137.5 Å³ per formula unit, formation energy -25.52 eV per formula unit
Same arrangement of atoms: Nd2Ti2O7, Lu2V2O7, Hg2Pt2O7, Lu2Ge2O7

Dy2TlIn
Space group Fm-3m (No. 225), 16 atoms in the conventional cell
Cell: a = 7.469 Å
Dy ×8 at 0.2500 0.7500 0.7500; neighbours 4 In at 3.23 Å, 4 Tl at 3.23 Å, 6 Dy at 3.73 Å
Tl ×4 at 0.5000 0.5000 0.5000; neighbours 8 Dy at 3.23 Å
In ×4 at 0.0000 0.0000 0.0000; neighbours 8 Dy at 3.23 Å
Volume 104.2 Å³ per formula unit, formation energy -2.19 eV per formula unit
Same arrangement of atoms: La2CuGa, LiMgCd2, Pm2HgGa

Na4Ga2Hf2Si3S3O24
Space group P1 (No. 1), 114 atoms in the conventional cell
Cell: a = 8.717 Å, b = 8.778 Å, c = 22.159 Å, α = 88.99 °, β = 88.36 °, γ = 60.72 °
Na: neighbours 4 to 8 O at 2.19–3.04 Å
Hf: neighbours 6 O at 1.91–2.32 Å
Ga: neighbours 4 to 6 O at 1.78–2.21 Å
Si: neighbours 4 O at 1.59–1.65 Å
S: neighbours 4 O at 1.44–1.51 Å
O: neighbours 0 to 1 Si at 1.59–1.65 Å, 0 to 1 Ga at 1.78–2.21 Å, 0 to 2 Na at 2.19–3.04 Å, 0 to 1 S at 1.44–1.51 Å, 0 to 1 Hf at 1.91–2.32 Å
Volume 492.8 Å³ per formula unit, formation energy -95.02 eV per formula unit